Crystal structures (computed, machine-learned potential, ±0.05 eV/atom)

### Li2Mn4OF8
Space group P2_12_12 (No. 18), 60 atoms in the conventional cell
Cell: a = 9.226 Å, b = 14.156 Å, c = 5.362 Å
Li ×4 at 0.9973 0.3970 0.7533
Li ×4 at 0.5204 0.5960 0.2657
Mn ×4 at 0.3313 0.5604 0.7737
Mn ×4 at 0.6703 0.7359 0.7623
Mn ×4 at 0.8388 0.4358 0.2394
Mn ×4 at 0.1735 0.2626 0.2289
O ×4 at 0.1942 0.6618 0.9542
F ×4 at 0.1449 0.9998 0.8754
F ×4 at 0.8417 0.6602 0.9033
F ×4 at 0.4963 0.6610 0.9094
F ×2 at 0.5000 0.0000 0.9607
F ×4 at 0.6481 0.9915 0.4076
F ×4 at 0.6659 0.6683 0.4210
F ×4 at 0.0071 0.6680 0.3984
F ×4 at 0.3257 0.6617 0.4531
F ×2 at 0.0000 0.0000 0.4284
Volume 175.1 Å³ per formula unit, formation energy -2.824 eV/atom

---

### Mg6BC
Space group Pm (No. 6), 8 atoms in the conventional cell
Cell: a = 6.368 Å, b = 3.197 Å, c = 6.834 Å, β = 91.03 °
Mg ×1 at 0.5864 0.5000 0.0967
Mg ×1 at 0.1240 0.5000 0.6227
Mg ×1 at 0.9170 0.0000 0.3336
Mg ×1 at 0.1876 0.0000 0.0042
Mg ×1 at 0.4695 0.0000 0.4320
Mg ×1 at 0.7493 0.0000 0.7396
B ×1 at 0.2281 0.5000 0.2686
C ×1 at 0.7381 0.5000 0.5027
Volume 139.1 Å³ per formula unit, formation energy 0.359 eV/atom

---

### Li7Co5O12
Space group C2/m (No. 12), 48 atoms in the conventional cell
Cell: a = 9.423 Å, b = 8.390 Å, c = 4.848 Å, β = 99.84 °
Li ×8 at 0.7463 0.3356 0.7459
Li ×4 at 0.2566 0.5000 0.7401
Li ×2 at 0.5000 0.5000 0.5000
Co ×4 at 0.0000 0.8358 0.0000
Co ×2 at 0.0000 0.5000 0.0000
Co ×4 at 0.0000 0.3304 0.5000
O ×8 at 0.8874 0.8224 0.6413
O ×4 at 0.8912 0.5000 0.6304
O ×8 at 0.8912 0.3329 0.1310
O ×4 at 0.3861 0.5000 0.1055
Volume 188.8 Å³ per formula unit, formation energy -1.740 eV/atom